Polymorphs of Ce7Pt3 (computed, ±7 meV/atom)

a) P6_3mc, 280.6 Å³ per formula unit, relative energy 0 meV/atom
   Ce: 3 Pt at 2.96 Å, 12 Ce at 3.58–3.89 Å
   Ce: 4 Pt at 2.95–3.62 Å, 11 Ce at 3.66–3.87 Å
   Ce: 4 Pt at 2.91–3.53 Å, 11 Ce at 3.40–3.95 Å
   Pt: 9 Ce at 2.91–3.62 Å
b) P6_3/mmc, 252.2 Å³ per formula unit, relative energy 195 meV/atom
   Ce: 11 Ce at 3.27–3.74 Å, 4 Pt at 3.60 Å
   Ce: 6 Pt at 3.23 Å, 15 Ce at 3.54–5.06 Å
   Ce: 4 Pt at 2.94 Å, 14 Ce at 3.27–5.06 Å
   Pt: 2 Pt at 2.93 Å, 10 Ce at 2.94–3.60 Å

---

Lowest-energy products of mixtures of solids, 0 K

2 PtCl2 + Zr → 2 Pt + ZrCl4   -173 ± 3 kcal/mol
BeS + CeS2: no products of lower energy found
4 AuF3 + 3 Hf → 4 Au + 3 HfF4   -1038 ± 9 kcal/mol
2 CeSe2 + In → Ce2Se3 + InSe   -17 ± 6 kcal/mol
2 IrCl3 + 3 Mn → 2 Ir + 3 MnCl2   -232 ± 5 kcal/mol
ThBr4 + Cr: no products of lower energy found
NaF + LuF3: no products of lower energy found
TiTe2 + PdTe: no products of lower energy found
Ho2Se3 + Ce2Se3: no products of lower energy found
3 TlBr + Lu → 3 Tl + LuBr3   -65 ± 3 kcal/mol

---

3 PtCl2 + 2 Pm ⟶ 3 Pt + 2 PmCl3   -369 ± 5 kcal/mol
NaF + V: no products of lower energy found
Pm2O3 + Cr2O3: no products of lower energy found
GeS2 + Sb2S3: no products of lower energy found
15 CrTe3 + 7 Ho2Te3 ⟶ 3 Cr5Te8 + 14 HoTe3   -64 ± 30 kcal/mol
TcBr4 + YbBr3: no products of lower energy found
4 P2O5 + 24 K ⟶ 3 K3P + 5 K3PO4   -929 ± 18 kcal/mol
LuN + GaN: no products of lower energy found

---

Bond lengths by coordination number

bond   neighbours  average length, median (Å)  average length, middle 80% (Å)  crystals  example
Pt–Cl  4           2.30                        2.29–2.31                       13        K2PtCl4
Pt–Cl  6           2.32                        2.29–2.35                       19        FePtH12Cl6O6